Reactions of solids, 0 K (computed, machine-learned potential)

3 MgSe + 2 NdF3 = 3 MgF2 + Nd2Se3   -40 ± 10 kcal/mol
4 AgCl + HfSe2 = 2 Ag2Se + HfCl4   -31 ± 8 kcal/mol